## Relaxed crystal structure (calculated, from a machine-learned potential, ±0.03 eV per atom)

FeTe2O6
Space group I4_1/acd (No. 142), 144 atoms in the conventional cell, origin choice 2
Cell: a = 11.665 Å, c = 14.406 Å
Fe ×16 at 0.0000 0.2500 0.0243; neighbours 6 O at 1.82–2.09 Å
Te ×32 at 0.0962 0.5457 0.1362; neighbours 4 O at 1.88–2.42 Å
O ×16 at 0.9331 0.1831 0.6250; neighbours 2 Fe at 1.82 Å
O ×16 at 0.2581 0.5081 0.1250; neighbours 2 Te at 1.95 Å
O ×32 at 0.1281 0.6299 0.2460; neighbours 1 Te at 1.90 Å, 1 Fe at 2.09 Å
O ×32 at 0.9247 0.6405 0.1918; neighbours 2 Te at 1.88–2.42 Å, 1 Fe at 1.95 Å
Volume 122.5 Å³ per formula unit, formation energy −10.23 eV per formula unit


## Relaxed crystal structures (±5 kJ/mol per atom)

### Er7C2NI12
Space group P-1 (No. 2), 44 atoms in the conventional cell
Cell: a = 9.604 Å, b = 10.215 Å, c = 16.535 Å, α = 101.42 °, β = 92.86 °, γ = 112.78 °
Er ×2 at 0.4485 0.7495 0.8093
Er ×2 at 0.4801 0.5693 0.3197
Er ×2 at 0.6624 0.5424 0.8871
Er ×2 at 0.0607 0.4328 0.2648
Er ×2 at 0.2802 0.2392 0.3491
Er ×2 at 0.6444 0.4518 0.4801
Er ×2 at 0.8680 0.8863 0.8571
C ×2 at 0.7581 0.6380 0.7663
C ×2 at 0.6342 0.6809 0.7848
I ×2 at 0.0448 0.9374 0.2692
I ×2 at 0.1239 0.1977 0.9789
I ×2 at 0.5657 0.7549 0.1964
I ×2 at 0.7293 0.2863 0.6086
I ×2 at 0.6116 0.3998 0.0489
I ×2 at 0.2081 0.4656 0.6875
I ×2 at 0.2940 0.1766 0.5305
I ×2 at 0.0240 0.3183 0.4254
I ×2 at 0.4542 0.8597 0.6490
I ×2 at 0.9096 0.4271 0.8760
I ×2 at 0.6592 0.0319 0.9137
I ×2 at 0.1773 0.8497 0.8380
N ×2 at 0.4410 0.4515 0.4155
Volume 725.8 Å³ per formula unit, formation energy -3161 kJ/mol

### BaMgCoCuYO5
Space group Cm (No. 8), 20 atoms in the conventional cell
Cell: a = 19.229 Å, b = 4.073 Å, c = 3.351 Å, β = 93.36 °
Ba ×2 at 0.0051 0.0000 0.8866
Y ×2 at 0.2978 0.5000 0.8323
Mg ×2 at 0.1950 0.0000 0.3297
Co ×2 at 0.1257 0.5000 0.7865
Cu ×2 at 0.3861 0.0000 0.3522
O ×2 at 0.1396 0.0000 0.8097
O ×2 at 0.2124 0.5000 0.2731
O ×2 at 0.3851 0.5000 0.3313
O ×2 at 0.2909 0.0000 0.6399
O ×2 at 0.0492 0.5000 0.3458
Volume 131.0 Å³ per formula unit, formation energy -2300 kJ/mol

### CaB12H12
Space group C2/c (No. 15), 100 atoms in the conventional cell
Cell: a = 6.897 Å, b = 12.428 Å, c = 10.493 Å, β = 90.83 °
Ca ×4 at 0.0000 0.8307 0.2500
B ×8 at 0.3441 0.7344 0.3375
B ×8 at 0.3409 0.5919 0.3393
B ×8 at 0.5841 0.7793 0.3150
B ×8 at 0.5836 0.5488 0.3146
B ×8 at 0.5378 0.6635 0.4094
B ×8 at 0.7317 0.6634 0.3007
H ×8 at 0.2351 0.7857 0.4010
H ×8 at 0.2292 0.5422 0.4011
H ×8 at 0.6452 0.8613 0.3592
H ×8 at 0.1490 0.9691 0.3634
H ×8 at 0.5698 0.6631 0.5211
H ×8 at 0.8960 0.6625 0.3394
Volume 224.9 Å³ per formula unit, formation energy -799 kJ/mol